Relaxed crystal structures (computed, ±0.05 eV/atom)

### Ti2Co3Sn2
Space group R3m (No. 160), 21 atoms in the conventional cell
Cell: a = 4.233 Å, c = 20.515 Å
Ti ×3; neighbours 7 Co at 2.54–2.62 Å, 6 Sn at 2.97–3.10 Å
Ti ×3; neighbours 5 Co at 2.55–2.64 Å, 6 Sn at 2.90–2.96 Å
Co ×3; neighbours 4 Ti at 2.54 Å, 4 Sn at 2.61–2.64 Å, 3 Co at 2.95 Å
Co ×3; neighbours 4 Sn at 2.54–2.56 Å, 4 Ti at 2.59–2.64 Å, 3 Co at 2.95 Å
Co ×3; neighbours 4 Ti at 2.62–2.64 Å, 4 Sn at 2.63 Å, 6 Co at 2.95 Å
Sn ×3; neighbours 7 Co at 2.54–2.63 Å, 6 Ti at 2.96–3.10 Å
Sn ×3; neighbours 5 Co at 2.56–2.64 Å, 6 Ti at 2.90–2.97 Å
Volume 106.1 Å³ per formula unit, formation energy -0.473 eV/atom

### Fe3B7IO13
Space group Pca2_1 (No. 29), 96 atoms in the conventional cell
Cell: a = 8.617 Å, b = 8.617 Å, c = 12.189 Å
Fe ×4; neighbours 4 O at 2.05–2.12 Å, 2 I at 2.93–3.19 Å
Fe ×4; neighbours 4 O at 2.04–2.12 Å, 2 I at 2.92–3.16 Å
Fe ×4; neighbours 4 O at 2.01–2.13 Å, 2 I at 2.83–3.26 Å
B ×4; neighbours 4 O at 1.45–1.50 Å
B ×4; neighbours 3 O at 1.37 Å
B ×4; neighbours 4 O at 1.45–1.48 Å
B ×4; neighbours 4 O at 1.45–1.55 Å
B ×4; neighbours 4 O at 1.44–1.56 Å
B ×4; neighbours 4 O at 1.45–1.54 Å
B ×4; neighbours 4 O at 1.45–1.48 Å
I ×4; neighbours 6 Fe at 2.83–3.26 Å
O ×4; neighbours 2 B at 1.45 Å, 1 Fe at 2.08 Å
O ×4; neighbours 3 B at 1.54–1.56 Å
O ×4; neighbours 2 B at 1.45 Å, 1 Fe at 2.13 Å
O ×4; neighbours 2 B at 1.37–1.48 Å, 1 Fe at 2.12 Å
O ×4; neighbours 2 B at 1.46 Å, 1 Fe at 2.04 Å
O ×4; neighbours 2 B at 1.45–1.47 Å, 1 Fe at 2.06 Å
O ×4; neighbours 2 B at 1.46 Å, 1 Fe at 2.05 Å
O ×4; neighbours 2 B at 1.46 Å, 1 Fe at 2.06 Å
O ×4; neighbours 2 B at 1.38–1.50 Å, 1 Fe at 2.07 Å
O ×4; neighbours 2 B at 1.45 Å, 1 Fe at 2.09 Å
O ×4; neighbours 2 B at 1.44 Å, 1 Fe at 2.12 Å
O ×4; neighbours 2 B at 1.37–1.48 Å, 1 Fe at 2.12 Å
O ×4; neighbours 2 B at 1.46 Å, 1 Fe at 2.01 Å
Volume 226.2 Å³ per formula unit, formation energy -2.370 eV/atom

### XeSb2F14
Space group P-1 (No. 2), 34 atoms in the conventional cell
Cell: a = 7.902 Å, b = 8.104 Å, c = 9.411 Å, α = 68.12 °, β = 88.38 °, γ = 66.68 °
Sb ×2; neighbours 6 F at 1.85–2.03 Å
Sb ×2; neighbours 6 F at 1.84–2.01 Å
Xe ×2; neighbours 3 F at 1.84–1.89 Å
F ×2; neighbours 1 Sb at 1.85 Å
F ×2; neighbours 1 Sb at 1.88 Å
F ×2; neighbours 1 Sb at 1.85 Å
F ×2; neighbours 2 Sb at 2.01–2.03 Å
F ×2; neighbours 1 Sb at 1.90 Å
F ×2; neighbours 1 Sb at 1.86 Å
F ×2; neighbours 1 Sb at 1.86 Å
F ×2; neighbours 1 Sb at 1.84 Å
F ×2; neighbours 1 Sb at 1.85 Å
F ×2; neighbours 1 Sb at 1.86 Å
F ×2; neighbours 1 Sb at 1.86 Å
F ×2; neighbours 1 Xe at 1.84 Å
F ×2; neighbours 1 Xe at 1.89 Å
F ×2; neighbours 1 Xe at 1.89 Å
Volume 254.2 Å³ per formula unit, formation energy -1.830 eV/atom

### NpPS4
Space group I4_1/acd (No. 142), 96 atoms in the conventional cell
Cell: a = 10.812 Å, c = 19.196 Å
Np ×8; neighbours 8 S at 2.92–2.96 Å
Np ×8; neighbours 8 S at 2.87–3.02 Å
P ×16; neighbours 4 S at 2.03 Å
S ×32; neighbours 1 P at 2.03 Å, 2 Np at 2.87–2.92 Å
S ×32; neighbours 1 P at 2.03 Å, 2 Np at 2.96–3.02 Å
Volume 140.3 Å³ per formula unit, formation energy -1.115 eV/atom

### LiGaI4
Space group P2_1/c (No. 14), 24 atoms in the conventional cell
Cell: a = 7.987 Å, b = 7.282 Å, c = 14.569 Å, β = 92.74 °
Li ×4; neighbours 6 I at 2.85–3.07 Å
Ga ×4; neighbours 4 I at 2.53–2.58 Å
I ×4; neighbours 1 Ga at 2.58 Å, 2 Li at 3.06 Å
I ×4; neighbours 1 Ga at 2.54 Å, 1 Li at 2.85 Å
I ×4; neighbours 1 Ga at 2.58 Å, 2 Li at 3.01–3.03 Å
I ×4; neighbours 1 Ga at 2.53 Å, 1 Li at 2.91 Å
Volume 211.6 Å³ per formula unit, formation energy -0.886 eV/atom

### LiH22C8PO4
Space group P-1 (No. 2), 72 atoms in the conventional cell
Cell: a = 7.787 Å, b = 7.798 Å, c = 12.390 Å, α = 80.82 °, β = 79.80 °, γ = 61.13 °
Li ×2; neighbours 4 O at 2.03–2.12 Å, 1 P at 2.61 Å
P ×2; neighbours 2 H at 1.42 Å, 1 Li at 2.61 Å
H ×2; neighbours 1 C at 1.09 Å
H ×2; neighbours 1 C at 1.09 Å
H ×2; neighbours 1 C at 1.09 Å
H ×2; neighbours 1 C at 1.09 Å
H ×2; neighbours 1 C at 1.10 Å
H ×2; neighbours 1 C at 1.10 Å
H ×2; neighbours 1 C at 1.09 Å
H ×2; neighbours 1 C at 1.09 Å
H ×2; neighbours 1 C at 1.09 Å
H ×2; neighbours 1 C at 1.09 Å
H ×2; neighbours 1 C at 1.09 Å
H ×2; neighbours 1 C at 1.09 Å
H ×2; neighbours 1 C at 1.10 Å
H ×2; neighbours 1 C at 1.10 Å
H ×2; neighbours 1 C at 1.10 Å
H ×2; neighbours 1 C at 1.10 Å
H ×2; neighbours 1 C at 1.09 Å
H ×2; neighbours 1 C at 1.10 Å
H ×2; neighbours 1 C at 1.09 Å
H ×2; neighbours 1 C at 1.09 Å
H ×2; neighbours 1 P at 1.42 Å
H ×2; neighbours 1 P at 1.42 Å
C ×2; neighbours 3 H at 1.09 Å, 1 O at 1.42 Å
C ×2; neighbours 3 H at 1.09 Å, 1 O at 1.42 Å
C ×2; neighbours 2 H at 1.09 Å, 1 O at 1.42 Å, 1 C at 1.50 Å
C ×2; neighbours 2 H at 1.09 Å, 1 O at 1.42 Å, 1 C at 1.50 Å
C ×2; neighbours 2 H at 1.10 Å, 1 O at 1.42 Å, 1 C at 1.50 Å
C ×2; neighbours 2 H at 1.10 Å, 1 O at 1.42 Å, 1 C at 1.50 Å
C ×2; neighbours 3 H at 1.09 Å, 1 O at 1.42 Å
C ×2; neighbours 3 H at 1.09 Å, 1 O at 1.42 Å
O ×2; neighbours 2 C at 1.42 Å, 1 Li at 2.12 Å
O ×2; neighbours 2 C at 1.42 Å, 1 Li at 2.10 Å
O ×2; neighbours 2 C at 1.42 Å, 1 Li at 2.06 Å
O ×2; neighbours 2 C at 1.42 Å, 1 Li at 2.03 Å
Volume 323.0 Å³ per formula unit, formation energy -0.347 eV/atom